Crystal structure (computed, ±1.2 kcal/mol per atom)

### NaH2C2N3O
Space group P-62c (No. 190), 54 atoms in the conventional cell
Cell: a = 10.176 Å, c = 6.476 Å
Na ×6 at 0.0000 0.5960 0.5000; neighbours 4 N at 2.41–2.52 Å, 2 O at 2.44 Å
H ×6 at 0.1798 0.8206 0.7500; neighbours 1 O at 0.99 Å
H ×6 at 0.3116 0.7873 0.7500; neighbours 1 O at 0.96 Å
C ×6 at 0.0608 0.9126 0.2500; neighbours 3 N at 1.34–1.36 Å
C ×6 at 0.2639 0.8767 0.2500; neighbours 2 N at 1.17–1.31 Å
N ×6 at 0.0914 0.9366 0.7500; neighbours 2 C at 1.34 Å
N ×6 at 0.1163 0.8156 0.2500; neighbours 2 C at 1.31–1.36 Å, 2 Na at 2.52 Å
N ×6 at 0.0801 0.4743 0.2500; neighbours 1 C at 1.17 Å, 2 Na at 2.41 Å
O ×6 at 0.2023 0.7366 0.7500; neighbours 2 H at 0.96–0.99 Å, 2 Na at 2.44 Å
Volume 96.8 Å³ per formula unit, formation energy -97 kcal/mol

* * *

Crystal structure (±5 kJ/mol per atom)

NaH3CN2O
Space group P2_1/c (No. 14), 128 atoms in the conventional cell
Cell: a = 17.381 Å, b = 6.426 Å, c = 10.786 Å, β = 96.81 °
Na ×4 at 0.4984 0.4523 0.7391; neighbours 3 O at 2.24–2.59 Å, 3 N at 2.52–2.69 Å
Na ×4 at 0.4170 0.8273 0.9758; neighbours 2 O at 2.30–2.40 Å, 4 N at 2.39–2.65 Å
Na ×4 at 0.0038 0.9492 0.7460; neighbours 4 O at 2.26–2.58 Å, 2 N at 2.66–2.70 Å
Na ×4 at 0.0763 0.3071 0.5177; neighbours 2 O at 2.28 Å, 3 N at 2.38–2.63 Å
H ×4 at 0.8848 0.3250 0.3431; neighbours 1 N at 1.02 Å
H ×4 at 0.6055 0.7767 0.1605; neighbours 1 N at 1.02 Å
H ×4 at 0.7730 0.0217 0.7813; neighbours 1 N at 1.02 Å
H ×4 at 0.7694 0.2337 0.6866; neighbours 1 N at 1.01 Å
H ×4 at 0.6829 0.6039 0.0480; neighbours 1 N at 1.01 Å
H ×4 at 0.8079 0.1469 0.4381; neighbours 1 N at 1.01 Å
H ×4 at 0.8425 0.0309 0.5739; neighbours 1 N at 1.01 Å
H ×4 at 0.6442 0.5138 0.9054; neighbours 1 N at 1.02 Å
H ×4 at 0.2407 0.1812 0.6514; neighbours 1 N at 1.02 Å
H ×4 at 0.6723 0.9395 0.8664; neighbours 1 N at 1.02 Å
H ×4 at 0.2173 0.0621 0.9444; neighbours 1 N at 1.01 Å
H ×4 at 0.2783 0.0505 0.8337; neighbours 1 N at 1.02 Å
C ×4 at 0.5701 0.6821 0.9953; neighbours 1 O at 1.27 Å, 2 N at 1.32–1.40 Å
C ×4 at 0.6747 0.1982 0.7793; neighbours 1 O at 1.28 Å, 2 N at 1.32–1.39 Å
C ×4 at 0.9172 0.2259 0.5071; neighbours 1 O at 1.28 Å, 2 N at 1.32–1.39 Å
C ×4 at 0.1737 0.1904 0.7794; neighbours 1 O at 1.28 Å, 2 N at 1.32–1.40 Å
N ×4 at 0.7525 0.1683 0.7642; neighbours 2 H at 1.01 Å, 1 C at 1.39 Å
N ×4 at 0.5595 0.7952 0.0937; neighbours 1 H at 1.02 Å, 1 C at 1.32 Å, 4 Na at 2.57–2.69 Å
N ×4 at 0.6349 0.5533 0.9938; neighbours 2 H at 1.01 Å, 1 C at 1.40 Å, 1 Na at 2.64 Å
N ×4 at 0.2347 0.1303 0.8680; neighbours 2 H at 1.01 Å, 1 C at 1.40 Å
N ×4 at 0.9337 0.3215 0.4049; neighbours 1 H at 1.02 Å, 1 C at 1.32 Å, 4 Na at 2.54–2.70 Å
N ×4 at 0.1856 0.2244 0.6629; neighbours 1 H at 1.02 Å, 1 C at 1.32 Å, 1 Na at 2.38 Å
N ×4 at 0.6374 0.0634 0.8420; neighbours 1 H at 1.02 Å, 1 C at 1.32 Å, 2 Na at 2.39–2.52 Å
N ×4 at 0.8424 0.1602 0.5202; neighbours 2 H at 1.01 Å, 1 C at 1.39 Å
O ×4 at 0.5214 0.6786 0.8976; neighbours 1 C at 1.27 Å, 3 Na at 2.24–2.30 Å
O ×4 at 0.6439 0.3672 0.7344; neighbours 1 C at 1.28 Å, 2 Na at 2.40–2.59 Å
O ×4 at 0.1080 0.2222 0.8189; neighbours 1 C at 1.28 Å, 3 Na at 2.28–2.58 Å
O ×4 at 0.9680 0.1961 0.6010; neighbours 1 C at 1.28 Å, 3 Na at 2.26–2.33 Å
Volume 74.8 Å³ per formula unit, formation energy -513 kJ/mol